## Crystal structures (calculated, ±0.03 eV per atom)

CaEuHfWO6
Space group F-43m (No. 216), 40 atoms in the conventional cell
Cell: a = 8.050 Å
Ca ×4 at 0.0000 0.5000 0.0000; neighbours 12 O at 2.85 Å
Eu ×4 at 0.0000 0.0000 0.0000; neighbours 12 O at 2.85 Å
Hf ×4 at 0.7500 0.7500 0.7500; neighbours 6 O at 2.04 Å
W ×4 at 0.2500 0.2500 0.2500; neighbours 6 O at 1.98 Å
O ×24 at 0.0037 0.2500 0.2500; neighbours 1 W at 1.98 Å, 1 Hf at 2.04 Å, 2 Eu at 2.85 Å, 2 Ca at 2.85 Å
Volume 130.4 Å³ per formula unit, formation energy -30.14 eV per formula unit
Same arrangement of atoms: SrNiNdBiO6, SrZrTiSnO6, SrHfTiSnO6, SrNiEuBiO6

Li6CoMn5O12
Space group P-1 (No. 2), 48 atoms in the conventional cell
Cell: a = 4.959 Å, b = 9.018 Å, c = 9.948 Å, α = 96.19 °, β = 95.19 °, γ = 94.69 °
Li ×2 at 0.6145 0.9746 0.7665; neighbours 5 O at 1.99–2.13 Å
Li ×2 at 0.1173 0.4725 0.7651; neighbours 5 O at 2.00–2.11 Å
Li ×2 at 0.6155 0.6361 0.7665; neighbours 5 O at 1.98–2.19 Å
Li ×2 at 0.1175 0.1378 0.7666; neighbours 5 O at 2.01–2.12 Å
Li ×2 at 0.3901 0.6899 0.2316; neighbours 5 O at 2.04–2.09 Å
Li ×2 at 0.8911 0.1803 0.2385; neighbours 5 O at 2.04–2.40 Å
Mn ×1 at 0.0000 0.5000 0.5000; neighbours 6 O at 1.90–1.97 Å, 2 Mn at 2.79 Å
Mn ×1 at 0.5000 0.0000 0.5000; neighbours 6 O at 1.92–2.25 Å, 2 Mn at 2.78 Å
Mn ×2 at 0.5035 0.8326 0.9992; neighbours 6 O at 1.92–2.26 Å
Mn ×2 at 0.0035 0.3358 0.0000; neighbours 6 O at 1.91–2.25 Å
Mn ×2 at 0.5006 0.6650 0.4973; neighbours 6 O at 1.91–2.23 Å, 2 Mn at 2.79–2.81 Å
Mn ×2 at 0.9964 0.1681 0.5055; neighbours 6 O at 1.91–2.24 Å, 2 Mn at 2.78–2.81 Å
Co ×1 at 0.5000 0.5000 0.0000; neighbours 6 O at 1.92–1.99 Å
Co ×1 at 0.0000 0.0000 0.0000; neighbours 6 O at 2.02–2.25 Å
O ×2 at 0.3355 0.5321 0.6112; neighbours 3 Mn at 1.90–2.23 Å, 2 Li at 2.05–2.07 Å
O ×2 at 0.8426 0.0246 0.6131; neighbours 3 Mn at 1.92–2.24 Å, 2 Li at 2.05–2.07 Å
O ×2 at 0.7853 0.8242 0.8780; neighbours 2 Mn at 1.93–2.25 Å, 3 Li at 2.00–2.06 Å, 1 Co at 2.05 Å
O ×2 at 0.2928 0.3369 0.8857; neighbours 2 Mn at 1.91–2.26 Å, 1 Co at 1.92 Å, 3 Li at 2.00–2.12 Å
O ×2 at 0.6597 0.8019 0.3869; neighbours 3 Mn at 1.91–2.25 Å, 2 Li at 2.06 Å
O ×2 at 0.1399 0.3261 0.4013; neighbours 3 Mn at 1.96–1.97 Å, 2 Li at 2.19 Å
O ×2 at 0.6899 0.9982 0.1181; neighbours 2 Mn at 1.92–2.24 Å, 3 Li at 1.99–2.05 Å, 1 Co at 2.02 Å
O ×2 at 0.2080 0.4978 0.1145; neighbours 2 Mn at 1.91–2.25 Å, 1 Co at 1.92 Å, 3 Li at 1.98–2.11 Å
O ×2 at 0.3411 0.8592 0.6080; neighbours 3 Mn at 1.91–2.21 Å, 2 Li at 2.04–2.11 Å
O ×2 at 0.8421 0.3678 0.6132; neighbours 3 Mn at 1.90–2.22 Å, 2 Li at 2.04–2.09 Å
O ×2 at 0.3144 0.6487 0.8992; neighbours 2 Mn at 1.95 Å, 1 Co at 1.99 Å, 3 Li at 2.08–2.40 Å
O ×2 at 0.7962 0.1712 0.8892; neighbours 2 Mn at 1.92–1.93 Å, 3 Li at 2.04–2.13 Å, 1 Co at 2.25 Å
Volume 219.3 Å³ per formula unit, formation energy -49.69 eV per formula unit

Na15CaNb11Si18O72
Space group P1 (No. 1), 117 atoms in the conventional cell
Cell: a = 8.905 Å, b = 8.916 Å, c = 22.036 Å, α = 90.34 °, β = 90.18 °, γ = 119.93 °
Na: neighbours 6 to 8 O at 2.28–3.01 Å
Ca: neighbours 6 O at 2.23–2.36 Å
Nb: neighbours 6 O at 1.86–2.06 Å
Si: neighbours 4 O at 1.57–1.66 Å
O: neighbours 1 Si at 1.57–1.66 Å, 0 to 1 Nb at 1.86–2.06 Å, 0 to 3 Na at 2.28–3.01 Å, 0 to 1 Ca at 2.23–2.36 Å
Volume 1516.3 Å³ per formula unit, formation energy -337.28 eV per formula unit